# Relaxed crystal structures (calculated, from a machine-learned potential, ±5 kJ/mol per atom)

### Pr6MnS10
Space group P1 (No. 1), 68 atoms in the conventional cell
Cell: a = 7.344 Å, b = 7.359 Å, c = 30.156 Å, α = 94.22 °, β = 95.12 °, γ = 108.92 °
Pr: neighbours 8 S at 2.76–3.59 Å
Mn: neighbours 5 to 6 S at 2.51–3.18 Å
S: neighbours 0 to 2 Mn at 2.51–3.18 Å, 4 to 6 Pr at 2.76–3.59 Å
Volume 381.6 Å³ per formula unit, formation energy -3661 kJ/mol

### PrMnSi2
Space group Cmcm (No. 63), 16 atoms in the conventional cell
Cell: a = 4.075 Å, b = 17.517 Å, c = 3.992 Å
Pr ×4 at 0.0000 0.1005 0.7500
Mn ×4 at 0.5000 0.2502 0.7500
Si ×4 at 0.0000 0.3248 0.7500
Si ×4 at 0.0000 0.4643 0.7500
Volume 71.2 Å³ per formula unit, formation energy -261 kJ/mol

### PrMnSi2
Space group Cmcm (No. 63), 16 atoms in the conventional cell
Cell: a = 4.327 Å, b = 16.285 Å, c = 4.211 Å
Pr ×4 at 0.5000 0.3948 0.2500
Mn ×4 at 0.5000 0.1866 0.2500
Si ×4 at 0.5000 0.0410 0.2500
Si ×4 at 0.0000 0.2485 0.2500
Volume 74.2 Å³ per formula unit, formation energy -209 kJ/mol


# Relaxed crystal structures (±0.05 eV/atom)

PrMnSi
Space group P4/nmm (No. 129), 6 atoms in the conventional cell, origin choice 2
Cell: a = 4.120 Å, c = 7.231 Å
Pr ×2 at 0.2500 0.2500 0.3367; neighbours 5 Si at 3.06–3.28 Å, 4 Mn at 3.19 Å, 8 Pr at 3.75–4.12 Å
Mn ×2 at 0.2500 0.7500 0.0000; neighbours 4 Si at 2.56 Å, 4 Mn at 2.91 Å, 4 Pr at 3.19 Å
Si ×2 at 0.2500 0.2500 0.7907; neighbours 4 Mn at 2.56 Å, 5 Pr at 3.06–3.28 Å
Volume 61.4 Å³ per formula unit, formation energy -0.565 eV/atom
Same arrangement of atoms: NaAlGe, NaFeAs, KMgBi

---

PrMn2Si2
Space group I4/mmm (No. 139), 10 atoms in the conventional cell
Cell: a = 3.982 Å, c = 10.525 Å
Pr ×2 at 0.0000 0.0000 0.0000; neighbours 8 Si at 3.09 Å, 8 Mn at 3.30 Å, 4 Pr at 3.98 Å
Mn ×4 at 0.0000 0.5000 0.2500; neighbours 4 Si at 2.42 Å, 4 Mn at 2.82 Å, 4 Pr at 3.30 Å
Si ×4 at 0.5000 0.5000 0.1201; neighbours 4 Mn at 2.42 Å, 1 Si at 2.53 Å, 4 Pr at 3.09 Å
Volume 83.4 Å³ per formula unit, formation energy -0.628 eV/atom
Same arrangement of atoms: CaCo2P2, TmCu2Si2, NpPd2Si2, NpMn2Si2